# Crystal structures of SrSnN2 (calculated, ±7 meV/atom)

1) P2_1/c, 71.9 Å³ per formula unit, relative energy 0 meV/atom; a = 6.609 Å, b = 7.499 Å, c = 6.104 Å, β = 108.1 °
   Sr (0.866, 0.894, 0.201): 6 N at 2.50–3.28 Å
   Sn (0.629, 0.350, 0.112): 4 N at 2.06–2.11 Å
   N (0.697, 0.890, 0.522): 2 Sn at 2.07–2.11 Å, 3 Sr at 2.50–3.28 Å
   N (0.791, 0.318, 0.457): 2 Sn at 2.06 Å, 3 Sr at 2.58–3.02 Å
2) P4/nmm, 65.5 Å³ per formula unit, relative energy 12 meV/atom; a = 3.958 Å, c = 8.364 Å; origin choice 2
   Sr (0.250, 0.250, 0.141): 5 N at 2.46–2.80 Å
   Sn (0.250, 0.250, 0.606): 5 N at 2.02–2.17 Å
   N (0.250, 0.750, 0.500): 4 Sn at 2.17 Å
   N (0.250, 0.250, 0.847): 1 Sn at 2.02 Å, 5 Sr at 2.46–2.80 Å

---

# Crystal structures of Sr2FeSnO6

a) Pmmm, 122.1 Å³ per formula unit, relative energy 8 meV/atom; a = 3.955 Å, b = 7.802 Å, c = 7.915 Å
   Sr: 12 O at 2.69–2.86 Å
   Fe: 6 O at 1.85–2.04 Å
   Sn: 6 O at 1.98–2.05 Å
   O: 0 to 2 Fe at 1.85–2.04 Å, 0 to 2 Sn at 1.98–2.05 Å, 4 Sr at 2.69–2.86 Å
b) P1, 122.6 Å³ per formula unit, relative energy 21 meV/atom; a = 5.522 Å, b = 8.034 Å, c = 11.760 Å, α = 109.9 °, β = 90.0 °, γ = 90.1 °
   Sr: 12 O at 2.54–3.17 Å
   Fe: 6 O at 1.78–2.38 Å
   Sn: 6 O at 2.00–2.08 Å
   O: 0 to 2 Sn at 2.00–2.08 Å, 4 Sr at 2.54–3.17 Å, 0 to 2 Fe at 1.78–2.38 Å
c) P4/mmm, 122.1 Å³ per formula unit, relative energy 32 meV/atom; a = 5.548 Å, c = 3.968 Å
   Sr: 12 O at 2.77–2.79 Å
   Fe: 6 O at 1.90–1.98 Å
   Sn: 6 O at 1.98–2.02 Å
   O: 0 to 2 Fe at 1.90–1.98 Å, 0 to 2 Sn at 1.98–2.02 Å, 4 Sr at 2.77–2.79 Å
d) C2, 122.8 Å³ per formula unit, relative energy 18 meV/atom; a = 11.023 Å, b = 8.080 Å, c = 12.326 Å, β = 116.5 °
   Sr: 12 O at 2.58–3.07 Å
   Fe: 6 O at 1.78–2.42 Å
   Sn: 6 O at 1.98–2.09 Å
   O: 0 to 2 Sn at 1.98–2.09 Å, 4 Sr at 2.58–3.07 Å, 0 to 2 Fe at 1.78–2.42 Å
e) Cm, 122.2 Å³ per formula unit, relative energy 0 meV/atom; a = 15.550 Å, b = 8.002 Å, c = 11.055 Å, β = 134.7 °
   Sr: 12 O at 2.57–3.21 Å
   Fe: 6 O at 1.84–2.14 Å
   Sn: 6 O at 1.98–2.08 Å
   O: 0 to 2 Fe at 1.84–2.14 Å, 0 to 2 Sn at 1.98–2.08 Å, 4 Sr at 2.57–3.21 Å
f) P1, 122.8 Å³ per formula unit, relative energy 19 meV/atom; a = 7.801 Å, b = 8.020 Å, c = 8.812 Å, α = 117.0 °, β = 90.0 °, γ = 90.0 °
   Sr: 12 O at 2.52–3.21 Å
   Fe: 6 O at 1.77–2.41 Å
   Sn: 6 O at 1.99–2.10 Å
   O: 0 to 2 Sn at 1.99–2.10 Å, 4 Sr at 2.52–3.21 Å, 0 to 2 Fe at 1.77–2.41 Å

---

# Relaxed crystal structures (±0.7 kcal/mol per atom)

Sr2SnS3F2
Space group Pnma (No. 62), 32 atoms in the conventional cell
Cell: a = 5.907 Å, b = 18.779 Å, c = 5.905 Å
Sr ×8 at 0.2533 0.4265 0.0030; neighbours 4 F at 2.50–2.52 Å, 5 S at 3.10–3.32 Å
Sn ×4 at 0.6537 0.2500 0.0735; neighbours 4 S at 2.34–2.46 Å
S ×8 at 0.7575 0.1330 0.9864; neighbours 1 Sn at 2.34 Å, 4 Sr at 3.10–3.22 Å
S ×4 at 0.2450 0.2500 0.0209; neighbours 2 Sn at 2.43–2.46 Å, 2 Sr at 3.32 Å
F ×8 at 0.9992 0.0003 0.7525; neighbours 4 Sr at 2.50–2.52 Å
Volume 163.7 Å³ per formula unit, formation energy -453 kcal/mol

SrCeO3
Space group Pnma (No. 62), 20 atoms in the conventional cell
Cell: a = 6.137 Å, b = 8.541 Å, c = 5.974 Å
Sr ×4 at 0.9524 0.2500 0.9871; neighbours 8 O at 2.48–3.07 Å
Ce ×4 at 0.0000 0.5000 0.5000; neighbours 6 O at 2.23–2.25 Å
O ×4 at 0.0449 0.2500 0.3919; neighbours 2 Ce at 2.25 Å, 2 Sr at 2.48–2.60 Å
O ×8 at 0.2991 0.5579 0.2998; neighbours 2 Ce at 2.23–2.25 Å, 3 Sr at 2.50–3.07 Å
Volume 78.3 Å³ per formula unit, formation energy -404 kcal/mol

Li2Ni3AlO6
Space group C2 (No. 5), 48 atoms in the conventional cell
Cell: a = 5.029 Å, b = 8.488 Å, c = 9.552 Å, β = 98.71 °
Li ×4 at 0.7492 0.8348 0.7490; neighbours 6 O at 1.99–2.23 Å
Li ×4 at 0.7462 0.1598 0.7481; neighbours 6 O at 2.05–2.20 Å
Al ×2 at 0.5000 0.8357 0.0000; neighbours 6 O at 1.89–1.93 Å
Al ×2 at 0.5000 0.3285 0.5000; neighbours 6 O at 1.90–1.93 Å
Ni ×2 at 0.5000 0.0011 0.5000; neighbours 6 O at 2.03–2.11 Å
Ni ×2 at 0.5000 0.5019 0.0000; neighbours 6 O at 1.88–2.11 Å
Ni ×2 at 0.5000 0.1666 0.0000; neighbours 6 O at 2.04–2.07 Å
Ni ×2 at 0.5000 0.6670 0.5000; neighbours 6 O at 1.90–2.06 Å
Ni ×4 at 0.2537 0.0032 0.7487; neighbours 6 O at 2.03–2.12 Å
O ×4 at 0.6442 0.3459 0.8909; neighbours 3 Ni at 1.90–2.04 Å, 1 Al at 1.93 Å, 2 Li at 2.20–2.23 Å
O ×4 at 0.6491 0.8267 0.3895; neighbours 1 Al at 1.91 Å, 3 Ni at 1.94–2.10 Å, 2 Li at 2.05–2.23 Å
O ×4 at 0.6131 0.9886 0.8782; neighbours 1 Al at 1.89 Å, 2 Li at 1.99–2.09 Å, 3 Ni at 2.03–2.11 Å
O ×4 at 0.1056 0.9998 0.3875; neighbours 3 Ni at 1.90–2.11 Å, 1 Al at 1.93 Å, 2 Li at 2.09–2.12 Å
O ×4 at 0.6136 0.6649 0.8897; neighbours 3 Ni at 1.88–2.12 Å, 1 Al at 1.93 Å, 2 Li at 2.12–2.15 Å
O ×4 at 0.6232 0.1758 0.3797; neighbours 1 Al at 1.90 Å, 2 Li at 2.00–2.07 Å, 3 Ni at 2.03–2.06 Å
Volume 100.8 Å³ per formula unit, formation energy -542 kcal/mol

---

# Relaxed crystal structure (±0.05 eV per atom)

### SrSnH6O6
Space group P2_1/c (No. 14), 56 atoms in the conventional cell
Cell: a = 9.442 Å, b = 5.983 Å, c = 10.799 Å, β = 119.95 °
Sr ×4 at 0.3365 0.4949 0.7820
Sn ×2 at 0.0000 0.5000 0.0000
Sn ×2 at 0.5000 0.0000 0.0000
H ×4 at 0.6913 0.2797 0.9750
H ×4 at 0.3683 0.9883 0.7301
H ×4 at 0.8081 0.9130 0.1646
H ×4 at 0.2406 0.2784 0.0317
H ×4 at 0.0012 0.3350 0.7833
H ×4 at 0.0791 0.9018 0.9763
O ×4 at 0.9977 0.4900 0.8070
O ×4 at 0.7145 0.8301 0.0902
O ×4 at 0.2115 0.3254 0.1036
O ×4 at 0.5988 0.3012 0.9903
O ×4 at 0.4597 0.9005 0.8031
O ×4 at 0.1339 0.7955 0.0530
Volume 132.1 Å³ per formula unit, formation energy -23.44 eV per formula unit

---

# Crystal structures of Na3TiSnSi2PO12 (±13 kJ/mol)

A) P1, 244.7 Å³ per formula unit, relative energy 0.0 kJ/mol; a = 8.827 Å, b = 8.855 Å, c = 12.523 Å, α = 89.6 °, β = 90.0 °, γ = 89.7 °
   Na: 6 to 8 O at 2.30–2.97 Å
   Ti: 6 O at 1.79–2.22 Å
   Si: 4 O at 1.60–1.65 Å
   Sn: 6 O at 1.96–2.15 Å
   P: 4 O at 1.51–1.55 Å
   O: 0 to 1 Si at 1.60–1.65 Å, 0 to 1 Sn at 1.96–2.15 Å, 0 to 3 Na at 2.30–2.97 Å, 0 to 1 Ti at 1.79–2.22 Å, 0 to 1 P at 1.51–1.55 Å

B) P1, 244.3 Å³ per formula unit, relative energy 8.4 kJ/mol; a = 8.820 Å, b = 8.822 Å, c = 21.737 Å, α = 89.6 °, β = 89.6 °, γ = 60.1 °
   Na: 6 to 8 O at 2.29–3.02 Å
   Ti: 6 O at 1.81–2.12 Å
   Si: 4 O at 1.60–1.64 Å
   Sn: 6 O at 1.94–2.16 Å
   P: 4 O at 1.52–1.55 Å
   O: 0 to 1 P at 1.52–1.55 Å, 0 to 1 Ti at 1.81–2.12 Å, 1 to 3 Na at 2.29–3.02 Å, 0 to 1 Si at 1.60–1.64 Å, 0 to 1 Sn at 1.94–2.16 Å

---

# Crystal structures of TiSnO4 (±0.9 kcal/mol)

1) Cm, 66.7 Å³ per formula unit, relative energy 1.2 kcal/mol; a = 9.028 Å, b = 6.564 Å, c = 7.298 Å, β = 112.2 °
   Ti: 6 O at 1.83–2.22 Å
   Sn: 6 O at 2.02–2.07 Å
   O: 1 to 3 Ti at 1.83–2.22 Å, 0 to 2 Sn at 2.02–2.07 Å
2) Cmmm, 66.4 Å³ per formula unit, relative energy 0.0 kcal/mol; a = 6.580 Å, b = 6.603 Å, c = 3.057 Å
   Ti: 6 O at 1.96 Å
   Sn: 6 O at 2.03–2.07 Å
   O: 1 to 2 Ti at 1.96 Å, 1 to 2 Sn at 2.03–2.07 Å
3) I-4m2, 74.4 Å³ per formula unit, relative energy 9.4 kcal/mol; a = 3.836 Å, c = 10.115 Å
   Ti: 6 O at 1.96–1.98 Å
   Sn: 6 O at 1.99–2.10 Å
   O: 1 to 2 Ti at 1.96–1.98 Å, 1 to 2 Sn at 1.99–2.10 Å

---

# Crystal structures of Mg14TiSnO16 (±7 meV/atom)

a) P1, 314.7 Å³ per formula unit, energy above the lowest 0 meV/atom
   Mg: 6 O at 1.96–2.37 Å
   Ti: 6 O at 2.16 Å
   Sn: 6 O at 1.96–2.38 Å
   O: 4 to 6 Mg at 1.96–2.37 Å, 0 to 2 Sn at 1.96–2.38 Å, 0 to 2 Ti at 2.16 Å

b) Pm, 315.2 Å³ per formula unit, energy above the lowest 4 meV/atom
   Mg: 6 O at 1.95–2.47 Å
   Ti: 6 O at 2.04–2.24 Å
   Sn: 6 O at 1.96–2.38 Å
   O: 4 to 6 Mg at 1.95–2.47 Å, 0 to 2 Sn at 1.96–2.38 Å, 0 to 2 Ti at 2.04–2.24 Å

---

# Crystal structures of MgTiSnO4 (±1.1 kcal/mol)

a) Cm, 83.2 Å³ per formula unit, relative energy 0.0 kcal/mol; a = 15.111 Å, b = 2.965 Å, c = 3.791 Å, β = 101.6 °
   Mg (0.964, 0.000, 0.404): 6 O at 1.96–2.18 Å
   Ti (0.836, 0.500, 0.783): 6 O at 1.83–2.01 Å
   Sn (0.633, 0.000, 1.000): 3 O at 2.08–2.37 Å
   O (0.750, 0.000, 0.742): 2 Ti at 1.96 Å, 1 Sn at 2.18 Å
   O (0.855, 0.500, 0.322): 2 Ti at 1.83–2.01 Å, 2 Mg at 2.18 Å
   O (0.055, 0.500, 0.483): 2 Mg at 2.01 Å, 2 Sn at 2.08–2.37 Å
   O (0.926, 0.000, 0.877): 2 Mg at 1.96–1.98 Å, 2 Ti at 2.00 Å
b) Cm, 95.5 Å³ per formula unit, relative energy 27.9 kcal/mol; a = 14.405 Å, b = 3.332 Å, c = 4.138 Å, β = 106.0 °
   Mg (0.925, 0.500, 0.417): 5 O at 1.92–2.11 Å
   Ti (0.777, 0.500, 0.737): 5 O at 1.76–2.38 Å
   Sn (0.548, 0.500, 0.035): 4 O at 2.16–2.42 Å
   O (0.996, 0.000, 0.494): 2 Mg at 1.93 Å, 2 Sn at 2.16–2.22 Å
   O (0.787, 0.500, 0.322): 2 Ti at 1.76–2.38 Å, 1 Mg at 1.92 Å
   O (0.922, 0.500, 0.923): 1 Ti at 2.02 Å, 2 Mg at 2.03–2.11 Å, 2 Sn at 2.42 Å
   O (0.721, 0.000, 0.749): 2 Ti at 1.86 Å